Relaxed crystal structure (computed, ±0.03 eV per atom)

### Pb2FeCl3O5
Space group P2_1 (No. 4), 22 atoms in the conventional cell
Cell: a = 6.926 Å, b = 5.814 Å, c = 9.451 Å, β = 102.48 °
Fe ×2 at 0.4951 0.9744 0.9898
Pb ×2 at 0.8446 0.7767 0.2338
Pb ×2 at 0.3334 0.7513 0.2522
Cl ×2 at 0.8642 0.6924 0.4817
Cl ×2 at 0.3847 0.6945 0.5075
Cl ×2 at 0.9475 0.9372 0.8203
O ×2 at 0.4518 0.9900 0.8014
O ×2 at 0.5658 0.9700 0.1986
O ×2 at 0.3193 0.2258 0.9971
O ×2 at 0.3263 0.7298 0.0005
O ×2 at 0.9120 0.4658 0.7891
Volume 185.8 Å³ per formula unit, formation energy -7.76 eV per formula unit

* * *

Relaxed crystal structures (±1.2 kcal/mol per atom)

### Mg6BSi
Space group Amm2 (No. 38), 16 atoms in the conventional cell
Cell: a = 4.011 Å, b = 7.724 Å, c = 9.689 Å
Mg ×4 at 0.5000 0.3140 0.1275
Mg ×2 at 0.5000 0.5000 0.8700
Mg ×4 at 0.0000 0.2164 0.8821
Mg ×2 at 0.0000 0.5000 0.6436
Si ×2 at 0.5000 0.5000 0.4517
B ×2 at 0.0000 0.5000 0.0158
Volume 150.1 Å³ per formula unit, formation energy 32 kcal/mol

---

### Li3CrC3O9
Space group Ama2 (No. 40), 64 atoms in the conventional cell
Cell: a = 9.329 Å, b = 9.450 Å, c = 7.001 Å
Li ×4 at 0.0000 0.5000 0.5607
Li ×4 at 0.2500 0.4795 0.8763
Li ×4 at 0.2500 0.1722 0.9792
Cr ×4 at 0.2500 0.7574 0.0492
C ×8 at 0.9853 0.7176 0.8445
C ×4 at 0.2500 0.4581 0.2363
O ×8 at 0.9498 0.8314 0.9202
O ×8 at 0.1104 0.6620 0.8735
O ×8 at 0.1041 0.3523 0.7339
O ×4 at 0.2500 0.5881 0.1911
O ×4 at 0.2500 0.4370 0.4213
O ×4 at 0.2500 0.3624 0.1130
Volume 154.3 Å³ per formula unit, formation energy -710 kcal/mol

---

### Ca2MnAl2Si3O13
Space group P2_1/m (No. 11), 42 atoms in the conventional cell
Cell: a = 8.857 Å, b = 5.703 Å, c = 10.035 Å, β = 111.62 °
Ca ×2 at 0.5839 0.7500 0.3388
Ca ×2 at 0.2186 0.7500 0.0878
Mn ×2 at 0.0000 0.5000 0.5000
Al ×2 at 0.5000 0.5000 0.0000
Al ×2 at 0.0236 0.2500 0.2192
Si ×2 at 0.8672 0.7500 0.1749
Si ×2 at 0.3988 0.2500 0.2349
Si ×2 at 0.3019 0.7500 0.4813
O ×4 at 0.2183 0.5182 0.5217
O ×2 at 0.3093 0.7500 0.3279
O ×2 at 0.9726 0.2500 0.3731
O ×4 at 0.9412 0.5158 0.1292
O ×4 at 0.4394 0.4822 0.1644
O ×2 at 0.2119 0.2500 0.2140
O ×2 at 0.6727 0.7500 0.1176
O ×2 at 0.5065 0.2500 0.4086
O ×2 at 0.9450 0.7500 0.3591
O ×2 at 0.6301 0.2500 0.0552
Volume 235.6 Å³ per formula unit, formation energy -1507 kcal/mol